Relaxed crystal structures (calculated, ±5 kJ/mol per atom)

NiV2Se4
Space group P-3m1 (No. 164), 7 atoms in the conventional cell
Cell: a = 3.468 Å, c = 11.784 Å
V ×2 at 0.0000 0.0000 0.2536; neighbours 6 Se at 2.50–2.54 Å
Ni ×1 at 0.0000 0.0000 0.0000; neighbours 6 Se at 2.46 Å
Se ×2 at 0.3333 0.6667 0.1209; neighbours 3 Ni at 2.46 Å, 3 V at 2.54 Å
Se ×2 at 0.6667 0.3333 0.3801; neighbours 3 V at 2.50 Å
Volume 122.8 Å³ per formula unit, formation energy -455 kJ/mol

Ni25Si9
Space group P-3 (No. 147), 34 atoms in the conventional cell
Cell: a = 6.654 Å, c = 9.571 Å
Si ×6 at 0.9917 0.3287 0.6778; neighbours 11 Ni at 2.25–2.79 Å
Si ×2 at 0.6667 0.3333 0.9752; neighbours 10 Ni at 2.26–2.54 Å
Si ×1 at 0.0000 0.0000 0.0000; neighbours 8 Ni at 2.26–2.34 Å
Ni ×6 at 0.6570 0.7033 0.9250; neighbours 4 Si at 2.26–2.54 Å, 9 Ni at 2.46–2.85 Å
Ni ×2 at 0.6667 0.3333 0.6097; neighbours 3 Si at 2.27 Å, 9 Ni at 2.50–2.61 Å
Ni ×2 at 0.0000 0.0000 0.7551; neighbours 4 Si at 2.34 Å, 10 Ni at 2.44–2.95 Å
Ni ×1 at 0.0000 0.0000 0.5000; neighbours 8 Ni at 2.43 Å, 6 Si at 2.79 Å
Ni ×2 at 0.6667 0.3333 0.2378; neighbours 4 Si at 2.40–2.51 Å, 9 Ni at 2.55–2.62 Å
Ni ×6 at 0.6720 0.0727 0.8122; neighbours 3 Si at 2.34–2.42 Å, 10 Ni at 2.46–3.03 Å
Ni ×6 at 0.6197 0.9332 0.5673; neighbours 4 Si at 2.25–2.77 Å, 9 Ni at 2.43–2.95 Å
Volume 367.0 Å³ per formula unit, formation energy -1510 kJ/mol